Reactions of Sb2O5 with oxides of the alkali metals (calculated, ±8 kJ/mol)

element  reaction                  reaction energy per formula unit formed (kJ/mol)
Li       Li2O + Sb2O5 -> 2 LiSbO3  -131
Na       Na2O + Sb2O5 -> 2 NaSbO3  -191
K        K2O + Sb2O5 -> 2 KSbO3    -219
Rb       Rb2O + Sb2O5 -> 2 RbSbO3  -136
Cs       Cs2O + Sb2O5 -> 2 CsSbO3  -27


Reactions of Sb2S3 with sulfides of the alkali metals (±0.09 eV)

element,reaction,reaction energy per formula unit formed (eV),change in volume (%)
Li,Li2S + Sb2S3 → 2 LiSbS2,-0.04,0.4
Na,Na2S + Sb2S3 → 2 NaSbS2,-0.51,-0.2
K,K2S + Sb2S3 → 2 KSbS2,-0.74,3.3
Rb,Rb2S + Sb2S3 → 2 RbSbS2,-0.81,-1.4
Cs,Cs2S + Sb2S3 → 2 CsSbS2,-0.84,7.5